# Lowest-energy products of mixtures of solids, 0 K (calculated, machine-learned potential)

EuCl2 + CoCl2: no products of lower energy found
Ho2Te3 + La2Te3: no products of lower energy found
PdCl2 + Sr → Pd + SrCl2   −157 ± 1.8 kcal/mol

---

# Z2NaEuCl6, Z = K, Rb and Cs, space group Fm-3m (No. 225) (±0.03 eV per atom)

compound    a (Å)   Z–Cl distance (Å)  formation energy (eV per formula unit)
K2NaEuCl6   10.576  3.74               -22.62
Rb2NaEuCl6  10.617  3.75               -23.15
Cs2NaEuCl6  10.706  3.79               -23.82